Crystal structures (computed, ±0.7 kcal/mol per atom)

Na2Zn4Ta4Si3S9O48
Space group P1 (No. 1), 210 atoms in the conventional cell
Cell: a = 8.550 Å, b = 14.794 Å, c = 22.255 Å, α = 89.65 °, β = 89.94 °, γ = 89.96 °
Na: neighbours 4 to 7 O at 2.26–2.98 Å
Ta: neighbours 6 O at 1.79–2.22 Å
Zn: neighbours 4 to 6 O at 1.84–2.32 Å
Si: neighbours 4 O at 1.54–1.77 Å
S: neighbours 4 O at 1.42–1.56 Å
O: neighbours 0 to 1 S at 1.42–1.56 Å, 0 to 1 Zn at 1.84–2.32 Å, 0 to 1 Ta at 1.79–2.22 Å, 0 to 1 Si at 1.54–1.77 Å, 0 to 1 Na at 2.26–2.98 Å
Volume 938.4 Å³ per formula unit, formation energy -3375 kcal/mol

Na42Zn8Ta16Si33S3O144
Space group P1 (No. 1), 246 atoms in the conventional cell
Cell: a = 8.991 Å, b = 15.513 Å, c = 21.766 Å, α = 90.28 °, β = 90.20 °, γ = 90.03 °
Na: neighbours 6 to 8 O at 2.21–3.03 Å
Ta: neighbours 6 O at 1.85–2.26 Å
Zn: neighbours 5 to 6 O at 1.94–2.29 Å
Si: neighbours 4 O at 1.56–1.69 Å
S: neighbours 4 O at 1.43–1.51 Å
O: neighbours 0 to 1 S at 1.43–1.51 Å, 0 to 1 Ta at 1.85–2.26 Å, 0 to 1 Si at 1.56–1.69 Å, 0 to 3 Na at 2.21–3.03 Å, 0 to 1 Zn at 1.94–2.29 Å
Volume 3035.9 Å³ per formula unit, formation energy -15479 kcal/mol

Na30Zn16Ta8Si15S21O144
Space group P1 (No. 1), 234 atoms in the conventional cell
Cell: a = 8.705 Å, b = 15.305 Å, c = 22.192 Å, α = 90.14 °, β = 90.36 °, γ = 90.32 °
Na: neighbours 5 to 8 O at 2.16–3.04 Å
Ta: neighbours 6 O at 1.85–2.22 Å
Zn: neighbours 4 to 6 O at 1.88–2.33 Å
Si: neighbours 4 O at 1.56–1.69 Å
S: neighbours 4 O at 1.44–1.55 Å
O: neighbours 0 to 1 Si at 1.56–1.69 Å, 0 to 1 Zn at 1.88–2.33 Å, 0 to 3 Na at 2.16–3.04 Å, 0 to 1 Ta at 1.85–2.22 Å, 0 to 1 S at 1.44–1.55 Å
Volume 2956.6 Å³ per formula unit, formation energy -12020 kcal/mol

NaZnTaSiS2O12
Space group Cc (No. 9), 216 atoms in the conventional cell
Cell: a = 15.087 Å, b = 8.710 Å, c = 21.866 Å, β = 90.51 °
Na ×4 at 0.4940 0.4948 0.5070
Na ×4 at 0.3268 0.0049 0.1752
Na ×4 at 0.1721 0.4853 0.8427
Ta ×4 at 0.0061 0.9843 0.3550
Ta ×4 at 0.3317 0.9996 0.0232
Ta ×4 at 0.1688 0.5011 0.6892
Zn ×4 at 0.0212 0.9952 0.6464
Zn ×4 at 0.3335 0.9775 0.3163
Zn ×4 at 0.1470 0.4885 0.9801
Si ×4 at 0.1567 0.1494 0.7481
Si ×4 at 0.4746 0.1363 0.4105
Si ×4 at 0.1636 0.2070 0.0778
S ×4 at 0.3651 0.6216 0.7413
S ×4 at 0.0086 0.7101 0.7480
S ×4 at 0.1852 0.1439 0.4165
S ×4 at 0.3380 0.6970 0.4203
S ×4 at 0.0127 0.6449 0.0858
S ×4 at 0.2992 0.6485 0.0794
O ×4 at 0.4041 0.5293 0.6944
O ×4 at 0.0130 0.7870 0.6903
O ×4 at 0.1049 0.1071 0.6890
O ×4 at 0.0893 0.8888 0.3095
O ×4 at 0.0204 0.1852 0.3012
O ×4 at 0.4001 0.4324 0.3032
O ×4 at 0.2295 0.0992 0.3621
O ×4 at 0.3071 0.7839 0.3681
O ×4 at 0.4191 0.0959 0.3525
O ×4 at 0.4153 0.9012 0.9736
O ×4 at 0.3453 0.1960 0.9752
O ×4 at 0.2302 0.9238 0.9727
O ×4 at 0.0571 0.6219 0.0288
O ×4 at 0.1721 0.3064 0.0193
O ×4 at 0.2352 0.6261 0.0319
O ×4 at 0.2560 0.3801 0.6409
O ×4 at 0.1741 0.6748 0.6398
O ×4 at 0.0665 0.4150 0.6390
O ×4 at 0.3794 0.4375 0.5748
O ×4 at 0.0779 0.8969 0.5800
O ×4 at 0.4869 0.6979 0.5943
O ×4 at 0.0950 0.0690 0.4180
O ×4 at 0.4306 0.6416 0.4113
O ×4 at 0.4805 0.3325 0.4110
O ×4 at 0.2491 0.9321 0.2558
O ×4 at 0.4285 0.8781 0.2532
O ×4 at 0.3747 0.2164 0.2346
O ×4 at 0.4297 0.0486 0.0869
O ×4 at 0.2555 0.0989 0.0800
O ×4 at 0.3201 0.8183 0.0820
O ×4 at 0.0713 0.4310 0.9134
O ×4 at 0.2820 0.4326 0.9321
O ×4 at 0.1753 0.6933 0.9223
O ×4 at 0.2680 0.5802 0.7451
O ×4 at 0.0877 0.6022 0.7518
O ×4 at 0.1652 0.3388 0.7493
Volume 239.4 Å³ per formula unit, formation energy -891 kcal/mol

---

Crystal structure (±0.03 eV per atom)

### Na12Zn10Ta2Si3S15O72
Space group P1 (No. 1), 114 atoms in the conventional cell
Cell: a = 8.673 Å, b = 8.778 Å, c = 21.777 Å, α = 90.07 °, β = 90.03 °, γ = 119.47 °
Na: neighbours 5 to 7 O at 2.24–3.04 Å
Ta: neighbours 6 O at 1.80–2.06 Å
Zn: neighbours 4 to 6 O at 1.87–2.33 Å
Si: neighbours 4 O at 1.59–1.75 Å
S: neighbours 4 O at 1.43–1.54 Å
O: neighbours 0 to 1 Si at 1.59–1.75 Å, 0 to 1 Zn at 1.87–2.33 Å, 0 to 3 Na at 2.24–3.04 Å, 0 to 1 S at 1.43–1.54 Å, 0 to 1 Ta at 1.80–2.06 Å
Volume 1443.6 Å³ per formula unit, formation energy -225.82 eV per formula unit